# Ternary tellurides from Sm2Te3 and tellurides of the alkali metals (computed, ±3 kcal/mol)

| element | reaction | reaction energy per formula unit formed (kcal/mol) | change in volume (%) |
| --- | --- | --- | --- |
| Na | Na2Te + Sm2Te3 ⟶ 2 NaSmTe2 | −8 | 2.2 |
| K | K2Te + Sm2Te3 ⟶ 2 KSmTe2 | −12 | −0.3 |
| Rb | Rb2Te + Sm2Te3 ⟶ 2 RbSmTe2 | −13 | −1.3 |

* * *

# Ternary oxides from La2O3 and oxides of group 13 (±6 kcal/mol)

element	reaction	energy per formula unit of product (kcal/mol)
B	2 B2O3 + La2O3 ⟶ La2B4O9	-65
Al	2 Al2O3 + La2O3 ⟶ La2Al4O9	17
Ga	2 Ga2O3 + La2O3 ⟶ La2Ga4O9	16

* * *

# Ternary oxides from La2O3 and oxides of the 3d metals (±8 kJ/mol)

| element | reaction | reaction energy per formula unit formed (kJ/mol) |
| --- | --- | --- |
| Sc | Sc2O3 + La2O3 → 2 LaScO3 | -34 |
| Cr | Cr2O3 + La2O3 → 2 LaCrO3 | -68 |
| Fe | Fe2O3 + La2O3 → 2 LaFeO3 | -60 |